## Relaxed crystal structures (computed, from a machine-learned potential, ±0.7 kcal/mol per atom)

### LiNiPO4
Space group P2_1/c (No. 14), 28 atoms in the conventional cell
Cell: a = 4.827 Å, b = 8.130 Å, c = 9.921 Å, β = 117.68 °
Li ×4 at 0.7552 0.9381 0.1340; neighbours 4 O at 1.86–2.45 Å
Ni ×4 at 0.5278 0.6483 0.9102; neighbours 5 O at 1.94–2.09 Å
P ×4 at 0.2336 0.7378 0.5585; neighbours 4 O at 1.52–1.55 Å
O ×4 at 0.9094 0.7728 0.0481; neighbours 1 P at 1.52 Å, 1 Li at 1.92 Å, 1 Ni at 1.99 Å
O ×4 at 0.2599 0.6562 0.4240; neighbours 1 P at 1.55 Å, 2 Li at 1.86–2.45 Å, 1 Ni at 2.09 Å
O ×4 at 0.4745 0.6522 0.7038; neighbours 1 P at 1.53 Å, 1 Li at 1.93 Å, 1 Ni at 1.94 Å
O ×4 at 0.6690 0.4160 0.9503; neighbours 1 P at 1.54 Å, 2 Ni at 1.98–2.08 Å
Volume 86.2 Å³ per formula unit, formation energy -354 kcal/mol

---

### LiNiPO4
Space group P2_1/c (No. 14), 56 atoms in the conventional cell
Cell: a = 7.562 Å, b = 4.746 Å, c = 17.500 Å, β = 92.16 °
Li ×4 at 0.0929 0.1174 0.6096; neighbours 4 O at 1.89–2.32 Å
Li ×4 at 0.5268 0.6592 0.8325; neighbours 5 O at 1.91–2.41 Å
Ni ×4 at 0.1539 0.1887 0.7848; neighbours 5 O at 1.97–2.10 Å
Ni ×4 at 0.4018 0.7238 0.5308; neighbours 6 O at 1.98–2.20 Å
P ×4 at 0.2529 0.6068 0.6958; neighbours 4 O at 1.52–1.58 Å
P ×4 at 0.2585 0.3730 0.9453; neighbours 4 O at 1.53–1.57 Å
O ×4 at 0.0655 0.4640 0.7018; neighbours 1 P at 1.58 Å, 2 Ni at 1.99–2.05 Å, 1 Li at 2.32 Å
O ×4 at 0.1943 0.5078 0.0183; neighbours 1 P at 1.53 Å, 1 Li at 1.89 Å, 1 Ni at 2.03 Å
O ×4 at 0.1175 0.3927 0.8807; neighbours 1 P at 1.53 Å, 1 Li at 1.93 Å, 1 Ni at 1.97 Å
O ×4 at 0.3315 0.5085 0.6218; neighbours 1 P at 1.52 Å, 1 Ni at 1.98 Å, 1 Li at 2.11 Å
O ×4 at 0.2405 0.9291 0.7002; neighbours 1 P at 1.53 Å, 1 Ni at 2.05 Å, 2 Li at 2.10–2.17 Å
O ×4 at 0.3248 0.0700 0.9556; neighbours 1 P at 1.53 Å, 2 Ni at 1.99–2.20 Å
O ×4 at 0.3592 0.4703 0.7625; neighbours 1 P at 1.54 Å, 2 Li at 1.95–2.41 Å, 1 Ni at 2.10 Å
O ×4 at 0.4316 0.5368 0.9265; neighbours 1 P at 1.57 Å, 1 Li at 1.91 Å, 2 Ni at 2.07–2.17 Å
Volume 78.4 Å³ per formula unit, formation energy -360 kcal/mol

---

### Li2NiP2O7
Space group P1 (No. 1), 48 atoms in the conventional cell
Cell: a = 6.417 Å, b = 9.225 Å, c = 9.948 Å, α = 67.13 °, β = 86.80 °, γ = 72.83 °
Li ×1 at 0.4217 0.4905 0.0402; neighbours 5 O at 1.93–2.41 Å
Li ×1 at 0.6817 0.9403 0.6072; neighbours 4 O at 1.93–2.16 Å
Li ×1 at 0.0777 0.7346 0.5104; neighbours 3 O at 1.93–2.09 Å
Li ×1 at 0.1023 0.9018 0.0477; neighbours 4 O at 1.97–2.41 Å
Li ×1 at 0.8828 0.4923 0.9368; neighbours 4 O at 2.00–2.18 Å
Li ×1 at 0.9404 0.2759 0.4684; neighbours 4 O at 1.91–2.10 Å
Li ×1 at 0.3245 0.0579 0.3939; neighbours 4 O at 1.92–2.09 Å
Li ×1 at 0.7181 0.1694 0.9490; neighbours 4 O at 1.97–2.09 Å
Ni ×1 at 0.7100 0.8981 0.2341; neighbours 5 O at 2.01–2.06 Å
Ni ×1 at 0.6212 0.5331 0.2461; neighbours 6 O at 2.00–2.11 Å
Ni ×1 at 0.3853 0.4579 0.7632; neighbours 6 O at 2.00–2.11 Å
Ni ×1 at 0.2869 0.0901 0.7656; neighbours 5 O at 2.00–2.11 Å
P ×1 at 0.9016 0.4135 0.7065; neighbours 4 O at 1.51–1.59 Å
P ×1 at 0.4373 0.3031 0.5285; neighbours 4 O at 1.50–1.59 Å
P ×1 at 0.5727 0.6943 0.4803; neighbours 4 O at 1.50–1.59 Å
P ×1 at 0.6998 0.8180 0.9458; neighbours 4 O at 1.49–1.62 Å
P ×1 at 0.8953 0.2066 0.2022; neighbours 4 O at 1.50–1.65 Å
P ×1 at 0.2964 0.1705 0.0571; neighbours 4 O at 1.51–1.61 Å
P ×1 at 0.1043 0.7816 0.7987; neighbours 4 O at 1.51–1.65 Å
P ×1 at 0.1120 0.5669 0.2998; neighbours 4 O at 1.50–1.61 Å
O ×1 at 0.7956 0.5550 0.5529; neighbours 2 P at 1.59 Å
O ×1 at 0.2429 0.0790 0.9729; neighbours 1 P at 1.51 Å, 1 Li at 1.97 Å, 1 Ni at 2.03 Å
O ×1 at 0.3066 0.6343 0.8423; neighbours 1 P at 1.51 Å, 1 Li at 1.93 Å, 1 Ni at 2.00 Å
O ×1 at 0.9989 0.2616 0.6736; neighbours 1 P at 1.51 Å, 1 Ni at 2.02 Å, 1 Li at 2.04 Å
O ×1 at 0.0681 0.2818 0.0871; neighbours 2 P at 1.61–1.65 Å, 1 Li at 2.00 Å
O ×1 at 0.7232 0.3989 0.8147; neighbours 1 P at 1.53 Å, 2 Li at 2.03–2.18 Å, 1 Ni at 2.11 Å
O ×1 at 0.3960 0.1521 0.5210; neighbours 1 P at 1.52 Å, 2 Li at 1.93–2.16 Å
O ×1 at 0.5949 0.6907 0.0375; neighbours 1 P at 1.49 Å, 1 Ni at 2.00 Å, 1 Li at 2.41 Å
O ×1 at 0.4192 0.2911 0.9731; neighbours 1 P at 1.51 Å, 2 Li at 1.97–2.19 Å, 1 Ni at 2.03 Å
O ×1 at 0.6014 0.8536 0.4767; neighbours 1 P at 1.52 Å, 2 Li at 1.93–2.09 Å
O ×1 at 0.8599 0.0783 0.1532; neighbours 1 P at 1.52 Å, 2 Li at 2.02–2.41 Å, 1 Ni at 2.04 Å
O ×1 at 0.6977 0.3573 0.1605; neighbours 1 P at 1.51 Å, 1 Li at 1.97 Å, 1 Ni at 2.04 Å
O ×1 at 0.5832 0.9275 0.7971; neighbours 1 P at 1.51 Å, 1 Li at 1.93 Å, 1 Ni at 2.00 Å
O ×1 at 0.0009 0.8401 0.6473; neighbours 1 P at 1.51 Å, 2 Li at 1.93–1.97 Å
O ×1 at 0.4473 0.2734 0.6907; neighbours 1 P at 1.53 Å, 2 Ni at 2.02–2.11 Å
O ×1 at 0.5640 0.7135 0.3211; neighbours 1 P at 1.53 Å, 2 Ni at 2.01–2.06 Å
O ×1 at 0.0011 0.1382 0.3535; neighbours 1 P at 1.50 Å, 2 Li at 1.96–1.99 Å
O ×1 at 0.9288 0.7083 0.9124; neighbours 2 P at 1.62–1.65 Å, 1 Li at 2.02 Å
O ×1 at 0.3876 0.6415 0.5631; neighbours 1 P at 1.50 Å, 1 Li at 1.93 Å, 1 Ni at 2.06 Å
O ×1 at 0.7569 0.9171 0.0231; neighbours 1 P at 1.53 Å, 1 Ni at 2.05 Å, 2 Li at 2.09–2.20 Å
O ×1 at 0.0148 0.7370 0.3053; neighbours 1 P at 1.53 Å, 1 Ni at 2.04 Å, 1 Li at 2.09 Å
O ×1 at 0.2252 0.4563 0.4618; neighbours 2 P at 1.59–1.61 Å
O ×1 at 0.1290 0.9170 0.8401; neighbours 1 P at 1.51 Å, 1 Li at 2.02 Å, 1 Ni at 2.02 Å
O ×1 at 0.0600 0.4765 0.7585; neighbours 1 P at 1.51 Å, 1 Ni at 2.04 Å, 1 Li at 2.08 Å
O ×1 at 0.9480 0.4860 0.2845; neighbours 1 P at 1.50 Å, 1 Ni at 2.04 Å, 1 Li at 2.10 Å
O ×1 at 0.6275 0.3511 0.4490; neighbours 1 P at 1.50 Å, 1 Li at 1.91 Å, 1 Ni at 2.06 Å
O ×1 at 0.2914 0.5646 0.1946; neighbours 1 P at 1.51 Å, 1 Li at 1.97 Å, 1 Ni at 2.11 Å
O ×1 at 0.4091 0.0577 0.2060; neighbours 1 P at 1.51 Å, 1 Li at 1.92 Å, 1 Ni at 2.01 Å
Volume 129.3 Å³ per formula unit, formation energy -666 kcal/mol

---

### Li4Ni2P3O12
Space group P-1 (No. 2), 42 atoms in the conventional cell
Cell: a = 8.070 Å, b = 8.205 Å, c = 8.842 Å, α = 62.90 °, β = 89.58 °, γ = 61.02 °
Li ×2 at 0.2616 0.8234 0.8421; neighbours 4 O at 1.87–2.26 Å
Li ×2 at 0.9281 0.3945 0.8693; neighbours 4 O at 1.87–2.04 Å
Li ×2 at 0.6941 0.0398 0.9039; neighbours 4 O at 1.91–2.03 Å
Li ×2 at 0.4639 0.8064 0.4113; neighbours 4 O at 1.89–2.16 Å
Ni ×2 at 0.6630 0.6795 0.9665; neighbours 6 O at 1.86–2.14 Å
Ni ×2 at 0.1423 0.7128 0.4311; neighbours 6 O at 1.98–2.14 Å
P ×2 at 0.5449 0.4955 0.7618; neighbours 4 O at 1.50–1.57 Å
P ×2 at 0.2614 0.2094 0.7494; neighbours 4 O at 1.50–1.59 Å
P ×2 at 0.9466 0.7927 0.7493; neighbours 4 O at 1.49–1.56 Å
O ×2 at 0.2087 0.2675 0.8993; neighbours 1 P at 1.59 Å, 1 Ni at 1.90 Å, 2 Li at 1.94–2.03 Å
O ×2 at 0.1407 0.6592 0.8975; neighbours 1 P at 1.56 Å, 2 Li at 1.92–2.04 Å, 1 Ni at 2.10 Å
O ×2 at 0.5243 0.3088 0.9070; neighbours 1 P at 1.57 Å, 1 Ni at 1.86 Å, 2 Li at 1.97–2.26 Å
O ×2 at 0.5132 0.6584 0.8189; neighbours 1 P at 1.54 Å, 1 Li at 1.89 Å, 1 Ni at 1.90 Å
O ×2 at 0.7550 0.3697 0.7558; neighbours 1 P at 1.52 Å, 1 Li at 1.87 Å, 1 Ni at 2.08 Å
O ×2 at 0.3976 0.6236 0.5863; neighbours 1 P at 1.50 Å, 1 Li at 1.89 Å, 1 Ni at 2.08 Å
O ×2 at 0.1308 0.1243 0.7472; neighbours 1 P at 1.52 Å, 1 Li at 1.87 Å, 1 Ni at 2.10 Å
O ×2 at 0.4811 0.0273 0.8104; neighbours 1 P at 1.54 Å, 2 Li at 1.98–2.01 Å, 1 Ni at 2.14 Å
O ×2 at 0.8260 0.6836 0.8145; neighbours 1 P at 1.56 Å, 1 Ni at 1.87 Å, 1 Li at 1.90 Å
O ×2 at 0.0188 0.1973 0.4192; neighbours 1 P at 1.49 Å, 1 Ni at 1.98 Å
O ×2 at 0.1730 0.9807 0.2721; neighbours 1 P at 1.54 Å, 2 Li at 1.91–2.06 Å, 1 Ni at 2.14 Å
O ×2 at 0.7683 0.6052 0.4239; neighbours 1 P at 1.50 Å, 1 Ni at 2.03 Å, 1 Li at 2.16 Å
Volume 219.2 Å³ per formula unit, formation energy -1101 kcal/mol

---

### LiNiPO4
Space group C2/m (No. 12), 28 atoms in the conventional cell
Cell: a = 6.043 Å, b = 7.413 Å, c = 6.585 Å, β = 96.19 °
Li ×4 at 0.0000 0.8163 0.0000; neighbours 4 O at 1.98–2.10 Å
Ni ×4 at 0.2500 0.7500 0.5000; neighbours 6 O at 1.96–2.25 Å
P ×4 at 0.3639 0.0000 0.2384; neighbours 4 O at 1.50–1.56 Å
O ×4 at 0.2008 0.0000 0.4072; neighbours 1 P at 1.56 Å, 2 Ni at 1.96 Å
O ×8 at 0.5061 0.8206 0.7220; neighbours 1 P at 1.55 Å, 2 Ni at 2.08–2.25 Å, 1 Li at 2.10 Å
O ×4 at 0.2381 0.0000 0.0283; neighbours 1 P at 1.50 Å, 2 Li at 1.98 Å
Volume 73.3 Å³ per formula unit, formation energy -358 kcal/mol

---

### LiNiPO4
Space group Cmcm (No. 63), 28 atoms in the conventional cell
Cell: a = 5.340 Å, b = 8.105 Å, c = 6.077 Å
Li ×4 at 0.0000 0.1703 0.7500; neighbours 4 O at 1.91–2.05 Å
Ni ×4 at 0.5000 0.0000 0.0000; neighbours 6 O at 2.01–2.10 Å
P ×4 at 0.5000 0.3510 0.7500; neighbours 4 O at 1.51–1.56 Å
O ×8 at 0.5000 0.2461 0.9560; neighbours 1 P at 1.51 Å, 1 Li at 1.91 Å, 1 Ni at 2.01 Å
O ×8 at 0.2315 0.9692 0.7500; neighbours 1 P at 1.56 Å, 1 Li at 2.05 Å, 2 Ni at 2.10 Å
Volume 65.7 Å³ per formula unit, formation energy -372 kcal/mol